Relaxed crystal structures (computed, from a machine-learned potential, ±0.7 kcal/mol per atom)

### FeSO6
Space group P2_1/c (No. 14), 32 atoms in the conventional cell
Cell: a = 6.778 Å, b = 8.717 Å, c = 9.463 Å, β = 127.63 °
Fe ×4 at 0.5314 0.6679 0.8378
S ×4 at 0.2524 0.6648 0.4427
O ×4 at 0.3680 0.6721 0.3420
O ×4 at 0.0880 0.7894 0.3937
O ×4 at 0.8289 0.0122 0.0747
O ×4 at 0.4975 0.6952 0.6371
O ×4 at 0.3666 0.5224 0.8085
O ×4 at 0.8068 0.6524 0.0123
Volume 110.7 Å³ per formula unit, formation energy -159 kcal/mol

### FeSO3
Space group R-3 (No. 148), 90 atoms in the conventional cell
Cell: a = 12.669 Å, c = 7.764 Å
Fe ×18 at 0.7746 0.0477 0.9155
S ×18 at 0.6796 0.5019 0.0278
O ×18 at 0.6502 0.5991 0.9636
O ×18 at 0.8177 0.5728 0.0559
O ×18 at 0.9629 0.1440 0.8800
Volume 59.9 Å³ per formula unit, formation energy -165 kcal/mol
Same arrangement of atoms: MnSO3, MgSO3, CdSO3

### FeSO8
Space group P-1 (No. 2), 40 atoms in the conventional cell
Cell: a = 7.119 Å, b = 7.907 Å, c = 9.725 Å, α = 93.98 °, β = 95.77 °, γ = 93.30 °
Fe ×2 at 0.1878 0.9714 0.0718
Fe ×2 at 0.1680 0.9675 0.7138
S ×2 at 0.1700 0.9702 0.3839
S ×2 at 0.5356 0.2424 0.1088
O ×2 at 0.9124 0.8612 0.6292
O ×2 at 0.9998 0.1515 0.6414
O ×2 at 0.2930 0.9373 0.2740
O ×2 at 0.2727 0.9577 0.5201
O ×2 at 0.3852 0.8294 0.0172
O ×2 at 0.3813 0.8460 0.7701
O ×2 at 0.5684 0.4209 0.1313
O ×2 at 0.3294 0.1907 0.0894
O ×2 at 0.0701 0.9846 0.8864
O ×2 at 0.8251 0.4324 0.4231
O ×2 at 0.4139 0.2924 0.6662
O ×2 at 0.9069 0.5471 0.8055
O ×2 at 0.7156 0.4400 0.5098
O ×2 at 0.0420 0.6775 0.0855
O ×2 at 0.8447 0.4057 0.8366
O ×2 at 0.3532 0.2201 0.7587
Volume 135.5 Å³ per formula unit, formation energy -211 kcal/mol

### Fe2S3O17
Space group P2_1 (No. 4), 44 atoms in the conventional cell
Cell: a = 5.581 Å, b = 10.142 Å, c = 11.189 Å, β = 101.13 °
Fe ×2 at 0.4591 0.0270 0.4737
Fe ×2 at 0.8562 0.7327 0.1517
S ×2 at 0.1990 0.7563 0.4042
S ×2 at 0.6937 0.4792 0.2676
S ×2 at 0.3539 0.5020 0.7888
O ×2 at 0.0258 0.7493 0.4816
O ×2 at 0.1147 0.6880 0.2844
O ×2 at 0.5992 0.0714 0.3174
O ×2 at 0.2466 0.9996 0.6014
O ×2 at 0.8869 0.4070 0.2222
O ×2 at 0.1807 0.5728 0.8499
O ×2 at 0.4910 0.3861 0.2287
O ×2 at 0.5622 0.5002 0.8923
O ×2 at 0.4382 0.6950 0.4576
O ×2 at 0.7411 0.3942 0.6267
O ×2 at 0.7305 0.8668 0.2485
O ×2 at 0.3640 0.1075 0.7946
O ×2 at 0.1777 0.1488 0.3689
O ×2 at 0.6862 0.9388 0.5416
O ×2 at 0.6527 0.7651 0.0157
O ×2 at 0.9650 0.6232 0.0549
O ×2 at 0.9729 0.3390 0.9206
Volume 310.7 Å³ per formula unit, formation energy -331 kcal/mol

### Fe2S3O12
Space group P2_1/c (No. 14), 68 atoms in the conventional cell
Cell: a = 8.251 Å, b = 8.521 Å, c = 14.102 Å, β = 124.95 °
Fe ×4 at 0.8679 0.4661 0.6166
Fe ×4 at 0.6315 0.0341 0.3845
S ×4 at 0.4558 0.2523 0.4943
S ×4 at 0.7449 0.3799 0.3486
S ×4 at 0.0371 0.1163 0.6455
O ×4 at 0.4862 0.1270 0.5741
O ×4 at 0.4576 0.1895 0.3979
O ×4 at 0.2649 0.3274 0.4484
O ×4 at 0.6150 0.3664 0.5610
O ×4 at 0.5656 0.4766 0.2814
O ×4 at 0.8812 0.4191 0.3173
O ×4 at 0.8393 0.4089 0.4718
O ×4 at 0.6975 0.2122 0.3235
O ×4 at 0.1097 0.0021 0.7390
O ×4 at 0.8347 0.0737 0.5503
O ×4 at 0.1691 0.1138 0.6070
O ×4 at 0.0345 0.2733 0.6869
Volume 203.2 Å³ per formula unit, formation energy -629 kcal/mol

### Fe2S2O13
Space group P-1 (No. 2), 34 atoms in the conventional cell
Cell: a = 7.101 Å, b = 7.117 Å, c = 9.439 Å, α = 73.43 °, β = 84.08 °, γ = 84.39 °
Fe ×2 at 0.3002 0.0161 0.5798
Fe ×2 at 0.6893 0.9478 0.7862
S ×2 at 0.3095 0.1324 0.8695
S ×2 at 0.0022 0.7054 0.6375
O ×2 at 0.4647 0.9580 0.8872
O ×2 at 0.3916 0.3154 0.8245
O ×2 at 0.8035 0.9047 0.2414
O ×2 at 0.1999 0.0878 0.0145
O ×2 at 0.9150 0.8134 0.4989
O ×2 at 0.9007 0.7841 0.7591
O ×2 at 0.9992 0.4994 0.6726
O ×2 at 0.7986 0.2336 0.3792
O ×2 at 0.4286 0.0500 0.3781
O ×2 at 0.1660 0.6325 0.9922
O ×2 at 0.3060 0.5507 0.0511
O ×2 at 0.4440 0.4505 0.4866
O ×2 at 0.7520 0.1703 0.7266
Volume 226.8 Å³ per formula unit, formation energy -405 kcal/mol

### FeS2O9
Space group P1 (No. 1), 12 atoms in the conventional cell
Cell: a = 4.819 Å, b = 4.823 Å, c = 7.680 Å, α = 72.18 °, β = 72.31 °, γ = 60.24 °
Fe ×1 at 0.5012 0.9841 0.9997
S ×1 at 0.2404 0.7244 0.7708
S ×1 at 0.7610 0.2408 0.2295
O ×1 at 0.4924 0.7427 0.8314
O ×1 at 0.5150 0.2261 0.1614
O ×1 at 0.2540 0.3984 0.8410
O ×1 at 0.7438 0.5680 0.1633
O ×1 at 0.9164 0.9682 0.8415
O ×1 at 0.0872 0.9935 0.1623
O ×1 at 0.3046 0.7919 0.5661
O ×1 at 0.6982 0.1771 0.4343
O ×1 at 0.9859 0.6847 0.4985
Volume 145.0 Å³ per formula unit, formation energy -288 kcal/mol

### FeSO8
Space group P1 (No. 1), 40 atoms in the conventional cell
Cell: a = 5.062 Å, b = 7.274 Å, c = 14.797 Å, α = 89.86 °, β = 89.75 °, γ = 79.41 °
Fe ×1 at 0.6110 0.7166 0.4015
Fe ×1 at 0.1184 0.2204 0.0983
Fe ×1 at 0.3791 0.2792 0.5984
Fe ×1 at 0.8915 0.7838 0.9017
S ×1 at 0.7696 0.2847 0.4335
S ×1 at 0.2779 0.7887 0.0667
S ×1 at 0.2206 0.7110 0.5665
S ×1 at 0.7320 0.2156 0.9333
O ×1 at 0.5824 0.1974 0.4875
O ×1 at 0.0920 0.7017 0.0127
O ×1 at 0.4077 0.7983 0.5124
O ×1 at 0.9179 0.3026 0.9872
O ×1 at 0.7521 0.4802 0.4623
O ×1 at 0.2612 0.9843 0.0376
O ×1 at 0.2379 0.5155 0.5376
O ×1 at 0.7488 0.0199 0.9623
O ×1 at 0.0658 0.1825 0.4619
O ×1 at 0.5748 0.6867 0.0383
O ×1 at 0.9243 0.8132 0.5381
O ×1 at 0.4351 0.3176 0.9617
O ×1 at 0.7641 0.2521 0.3396
O ×1 at 0.2700 0.7559 0.1606
O ×1 at 0.2264 0.7435 0.6604
O ×1 at 0.7396 0.2485 0.8394
O ×1 at 0.9050 0.8151 0.4414
O ×1 at 0.4135 0.3191 0.0585
O ×1 at 0.0851 0.1806 0.5587
O ×1 at 0.5964 0.6852 0.9416
O ×1 at 0.3417 0.6328 0.3469
O ×1 at 0.8475 0.1363 0.1529
O ×1 at 0.6487 0.3631 0.6529
O ×1 at 0.1622 0.8678 0.8469
O ×1 at 0.4565 0.9120 0.3412
O ×1 at 0.9625 0.4153 0.1585
O ×1 at 0.5334 0.0841 0.6589
O ×1 at 0.0476 0.5886 0.8416
O ×1 at 0.7620 0.6669 0.2980
O ×1 at 0.2665 0.1699 0.2019
O ×1 at 0.2286 0.3293 0.7021
O ×1 at 0.7428 0.8340 0.7981
Volume 133.9 Å³ per formula unit, formation energy -94 kcal/mol